Relaxed crystal structures (computed, ±0.7 kcal/mol per atom)

### BaCr10S16
Space group P-1 (No. 2), 27 atoms in the conventional cell
Cell: a = 6.850 Å, b = 9.044 Å, c = 9.210 Å, α = 99.34 °, β = 111.81 °, γ = 100.93 °
Ba ×1 at 0.0000 0.0000 0.0000
Cr ×2 at 0.6835 0.6858 0.5243
Cr ×2 at 0.1837 0.6845 0.5253
Cr ×2 at 0.0202 0.4114 0.8364
Cr ×2 at 0.5205 0.4063 0.8363
Cr ×1 at 0.0000 0.0000 0.5000
Cr ×1 at 0.5000 0.0000 0.5000
S ×2 at 0.8660 0.1514 0.6561
S ×2 at 0.3650 0.1512 0.6546
S ×2 at 0.6969 0.4755 0.6557
S ×2 at 0.1967 0.4758 0.6559
S ×2 at 0.0475 0.8314 0.6793
S ×2 at 0.5474 0.8314 0.6794
S ×2 at 0.6711 0.6608 0.0075
S ×2 at 0.1685 0.6642 0.0085
Volume 502.9 Å³ per formula unit, formation energy -660 kcal/mol

### BaCrS2
Space group P4/nmm (No. 129), 8 atoms in the conventional cell, origin choice 2
Cell: a = 4.582 Å, c = 9.118 Å
Ba ×2 at 0.2500 0.2500 0.6871
Cr ×2 at 0.7500 0.7500 0.9177
S ×2 at 0.7500 0.2500 0.0000
S ×2 at 0.7500 0.7500 0.6499
Volume 95.7 Å³ per formula unit, formation energy -147 kcal/mol
Same arrangement of atoms: CsAgCl2, CsLiBr2, CsLiCl2

### BaCr4S7
Space group P2_1/c (No. 14), 48 atoms in the conventional cell
Cell: a = 6.737 Å, b = 22.613 Å, c = 5.924 Å, β = 90.07 °
Ba ×4 at 0.3726 0.8270 0.3917
Cr ×4 at 0.8716 0.6264 0.2420
Cr ×4 at 0.1294 0.2521 0.3818
Cr ×4 at 0.3763 0.0011 0.7670
Cr ×4 at 0.8750 0.0066 0.7539
S ×4 at 0.1280 0.0608 0.9366
S ×4 at 0.6226 0.4373 0.4199
S ×4 at 0.8710 0.8313 0.3799
S ×4 at 0.3734 0.0567 0.4153
S ×4 at 0.1051 0.7995 0.8639
S ×4 at 0.8756 0.0598 0.4049
S ×4 at 0.3642 0.2003 0.1374
Volume 225.6 Å³ per formula unit, formation energy -332 kcal/mol

### Ba3CrS5
Space group P6_3/mcm (No. 193), 18 atoms in the conventional cell
Cell: a = 9.132 Å, c = 5.993 Å
Ba ×6 at 0.0000 0.3814 0.7500
Cr ×2 at 0.0000 0.0000 0.0000
S ×6 at 0.2134 0.2134 0.7500
S ×4 at 0.6667 0.3333 0.5000
Volume 216.4 Å³ per formula unit, formation energy -384 kcal/mol